Average Li voltages between lowest structures, 0 K (calculated, ±0.13 V)

- Sb2P5O18: step Li3Sb2P5O18 to Li5Sb2P5O18, Li per unit of it 3 to 5, voltage against Li metal 3.83 V
- SnPO4: step SnPO4 to LiSnPO4, Li per unit of it 0 to 1, voltage against Li metal 2.93 V
- SnP2O7: step SnP2O7 to Li2SnP2O7, Li per unit of it 0 to 2, voltage against Li metal 2.70 V


Isostructural G2P3O12, G = Sc, V, Cr and Fe, P2_1/c (No. 14) (±0.03 eV per atom)

Sc2P3O12: a 9.028 Å; b 8.772 Å; c 15.459 Å; β 125.5 °; volume per formula unit 249.3 Å³; G–O distance 2.01 Å; formation energy -42.77 eV per formula unit. V2P3O12: a 8.200 Å; b 8.413 Å; c 14.067 Å; β 124.9 °; volume per formula unit 199.0 Å³; G–O distance 1.78 Å; formation energy -40.53 eV per formula unit. Cr2P3O12: a 8.103 Å; b 8.403 Å; c 13.933 Å; β 125.5 °; volume per formula unit 193.2 Å³; G–O distance 1.74 Å; formation energy -35.98 eV per formula unit. Fe2P3O12: a 7.935 Å; b 8.283 Å; c 13.683 Å; β 123.4 °; volume per formula unit 187.8 Å³; G–O distance 1.80 Å; formation energy -30.93 eV per formula unit.


Relaxed crystal structures (±3 kJ/mol per atom)

MgFe4P4O16
Space group P1 (No. 1), 25 atoms in the conventional cell
Cell: a = 5.061 Å, b = 6.568 Å, c = 10.223 Å, α = 84.47 °, β = 86.28 °, γ = 86.44 °
Mg ×1 at 0.2407 0.4598 0.8665
Fe ×1 at 0.3836 0.1594 0.1658
Fe ×1 at 0.7772 0.7015 0.3313
Fe ×1 at 0.1818 0.1982 0.6474
Fe ×1 at 0.7098 0.7810 0.8232
P ×1 at 0.1786 0.9556 0.9291
P ×1 at 0.6508 0.4867 0.6097
P ×1 at 0.2598 0.9671 0.4005
P ×1 at 0.8777 0.4413 0.0765
O ×1 at 0.6239 0.5207 0.4591
O ×1 at 0.1828 0.3865 0.0714
O ×1 at 0.7230 0.2568 0.1280
O ×1 at 0.8116 0.6159 0.1624
O ×1 at 0.8350 0.5053 0.9301
O ×1 at 0.8801 0.9509 0.9286
O ×1 at 0.3118 0.7621 0.8705
O ×1 at 0.2721 0.1481 0.8436
O ×1 at 0.7680 0.6719 0.6570
O ×1 at 0.1565 0.1679 0.3259
O ×1 at 0.3718 0.4575 0.6770
O ×1 at 0.3158 0.9861 0.5413
O ×1 at 0.2727 0.9578 0.0681
O ×1 at 0.5242 0.9274 0.3141
O ×1 at 0.0846 0.7901 0.3890
O ×1 at 0.8187 0.2893 0.6402
Volume 337.0 Å³ per formula unit, formation energy -5421 kJ/mol

NaZn2P2O8
Space group P-1 (No. 2), 26 atoms in the conventional cell
Cell: a = 5.135 Å, b = 8.627 Å, c = 8.756 Å, α = 97.99 °, β = 102.09 °, γ = 105.67 °
Na ×2 at 0.4053 0.6945 0.2030
Zn ×2 at 0.7648 0.3844 0.2421
Zn ×2 at 0.3104 0.1098 0.3795
P ×2 at 0.1419 0.2602 0.0784
P ×2 at 0.0916 0.7507 0.4449
O ×2 at 0.1374 0.1221 0.1650
O ×2 at 0.7378 0.1195 0.6290
O ×2 at 0.2265 0.2303 0.9165
O ×2 at 0.7122 0.2310 0.3859
O ×2 at 0.1878 0.2270 0.5422
O ×2 at 0.0549 0.5840 0.3442
O ×2 at 0.4007 0.4137 0.1527
O ×2 at 0.8722 0.3043 0.0518
Volume 178.6 Å³ per formula unit, formation energy -2740 kJ/mol


Relaxed crystal structures (±0.03 eV/atom)

ZnPdP2O7
Space group Imma (No. 74), 44 atoms in the conventional cell
Cell: a = 5.735 Å, b = 12.164 Å, c = 6.841 Å
Zn ×4 at 0.0000 0.0000 0.5000; neighbours 6 O at 1.93–2.27 Å
P ×8 at 0.0000 0.1336 0.9197; neighbours 4 O at 1.48–1.60 Å
Pd ×4 at 0.2500 0.2500 0.2500; neighbours 4 O at 2.02 Å
O ×8 at 0.0000 0.9541 0.2293; neighbours 1 P at 1.48 Å, 1 Zn at 1.93 Å
O ×4 at 0.5000 0.7500 0.3117; neighbours 2 P at 1.60 Å
O ×16 at 0.2242 0.8683 0.9554; neighbours 1 P at 1.54 Å, 1 Pd at 2.02 Å, 1 Zn at 2.27 Å
Volume 119.3 Å³ per formula unit, formation energy -2.026 eV/atom

PrP5O14
Space group P2_1/c (No. 14), 80 atoms in the conventional cell
Cell: a = 8.733 Å, b = 8.992 Å, c = 13.008 Å, β = 90.77 °
Pr ×4 at 0.7224 0.6908 0.5018; neighbours 8 O at 2.40–2.51 Å
P ×4 at 0.9910 0.5031 0.3250; neighbours 4 O at 1.47–1.62 Å
P ×4 at 0.7517 0.4521 0.1646; neighbours 4 O at 1.46–1.56 Å
P ×4 at 0.6873 0.2534 0.4997; neighbours 4 O at 1.47–1.61 Å
P ×4 at 0.2214 0.5526 0.1628; neighbours 4 O at 1.46–1.56 Å
P ×4 at 0.4886 0.5086 0.2940; neighbours 4 O at 1.47–1.61 Å
O ×4 at 0.0842 0.3849 0.3724; neighbours 1 P at 1.47 Å, 1 Pr at 2.43 Å
O ×4 at 0.9238 0.6231 0.3865; neighbours 1 P at 1.47 Å, 1 Pr at 2.40 Å
O ×4 at 0.8570 0.4208 0.2595; neighbours 2 P at 1.55–1.62 Å
O ×4 at 0.7830 0.5891 0.1084; neighbours 1 P at 1.46 Å, 1 Pr at 2.47 Å
O ×4 at 0.7747 0.3061 0.1019; neighbours 2 P at 1.56–1.61 Å
O ×4 at 0.7096 0.4154 0.4980; neighbours 1 P at 1.47 Å, 1 Pr at 2.48 Å
O ×4 at 0.4657 0.6842 0.0085; neighbours 1 P at 1.48 Å, 1 Pr at 2.51 Å
O ×4 at 0.5832 0.8801 0.8481; neighbours 1 P at 1.47 Å, 1 Pr at 2.41 Å
O ×4 at 0.5876 0.8855 0.1527; neighbours 1 P at 1.47 Å, 1 Pr at 2.40 Å
O ×4 at 0.3645 0.8985 0.7279; neighbours 2 P at 1.56–1.61 Å
O ×4 at 0.5851 0.0656 0.7034; neighbours 2 P at 1.55–1.60 Å
O ×4 at 0.2305 0.0950 0.6168; neighbours 1 P at 1.46 Å, 1 Pr at 2.51 Å
O ×4 at 0.2009 0.8162 0.5856; neighbours 2 P at 1.56–1.61 Å
O ×4 at 0.0819 0.9176 0.7329; neighbours 2 P at 1.56–1.61 Å
Volume 255.3 Å³ per formula unit, formation energy -2.659 eV/atom

PrP3O9
Space group C222_1 (No. 20), 52 atoms in the conventional cell
Cell: a = 8.538 Å, b = 11.158 Å, c = 7.290 Å
Pr ×4 at 0.6242 0.0000 0.5000; neighbours 8 O at 2.38–2.68 Å
P ×8 at 0.4902 0.3256 0.4531; neighbours 4 O at 1.47–1.60 Å
P ×4 at 0.2479 0.0000 0.5000; neighbours 4 O at 1.50–1.57 Å
O ×8 at 0.1377 0.8912 0.5441; neighbours 2 P at 1.57–1.60 Å
O ×8 at 0.3460 0.0208 0.6675; neighbours 1 P at 1.50 Å, 2 Pr at 2.45–2.68 Å
O ×8 at 0.4795 0.1956 0.0424; neighbours 1 P at 1.47 Å, 1 Pr at 2.38 Å
O ×8 at 0.1545 0.8726 0.9623; neighbours 1 P at 1.48 Å, 1 Pr at 2.38 Å
O ×4 at 0.5000 0.3772 0.2500; neighbours 2 P at 1.59 Å
Volume 173.6 Å³ per formula unit, formation energy -2.834 eV/atom

PrP3O14
Space group P2_12_12 (No. 18), 72 atoms in the conventional cell
Cell: a = 12.819 Å, b = 13.356 Å, c = 6.814 Å
Pr ×4 at 0.2990 0.2228 0.6696; neighbours 8 O at 2.34–3.33 Å
P ×4 at 0.0438 0.3305 0.5791; neighbours 4 O at 1.48–1.60 Å
P ×4 at 0.2129 0.4767 0.5609; neighbours 4 O at 1.48–1.61 Å
P ×4 at 0.1444 0.6373 0.8121; neighbours 4 O at 1.48–1.60 Å
O ×4 at 0.2673 0.0552 0.5878; neighbours 1 P at 1.48 Å, 1 Pr at 2.34 Å
O ×4 at 0.2655 0.3529 0.0028; neighbours 1 O at 1.28 Å, 1 Pr at 2.89 Å
O ×4 at 0.1941 0.7124 0.6810; neighbours 1 P at 1.49 Å, 1 Pr at 2.39 Å
O ×4 at 0.5726 0.3987 0.7938; neighbours 1 O at 1.21 Å
O ×4 at 0.1232 0.9398 0.8302; neighbours 1 O at 1.25 Å
O ×4 at 0.0242 0.6254 0.7554; neighbours 2 P at 1.60 Å
O ×4 at 0.2914 0.3972 0.5953; neighbours 1 P at 1.48 Å, 1 Pr at 2.39 Å
O ×4 at 0.3488 0.1532 0.9734; neighbours 1 P at 1.48 Å, 1 Pr at 2.36 Å
O ×4 at 0.1199 0.2582 0.6627; neighbours 1 P at 1.49 Å, 1 Pr at 2.34 Å
O ×4 at 0.1899 0.5282 0.7693; neighbours 2 P at 1.60 Å
O ×4 at 0.6026 0.0713 0.4928; neighbours 2 P at 1.59 Å
O ×4 at 0.4755 0.2028 0.5838; neighbours 1 P at 1.48 Å, 1 Pr at 2.35 Å
O ×4 at 0.0890 0.1594 0.0739; neighbours 1 O at 1.21 Å
O ×4 at 0.3591 0.3846 0.0247; neighbours 2 O at 1.25–1.28 Å, 1 Pr at 3.33 Å
Volume 291.7 Å³ per formula unit, formation energy -1.944 eV/atom